Crystal structures (calculated, ±3 kJ/mol per atom)

### Li8FeO4F2
Space group P-1 (No. 2), 30 atoms in the conventional cell
Cell: a = 5.355 Å, b = 5.356 Å, c = 10.764 Å, α = 75.98 °, β = 82.42 °, γ = 63.85 °
Li ×2 at 0.3204 0.5701 0.1801
Li ×2 at 0.5735 0.7007 0.0090
Li ×2 at 0.6403 0.1952 0.3126
Li ×2 at 0.9319 0.5775 0.3354
Li ×2 at 0.3958 0.0523 0.8211
Li ×2 at 0.7348 0.1243 0.6928
Li ×2 at 0.9742 0.2843 0.1634
Li ×2 at 0.7202 0.8432 0.5440
Fe ×1 at 0.0000 0.0000 0.0000
Fe ×1 at 0.5000 0.5000 0.5000
O ×2 at 0.3011 0.5017 0.3633
O ×2 at 0.4151 0.1488 0.6201
O ×2 at 0.6498 0.2885 0.1202
O ×2 at 0.7166 0.0357 0.8861
F ×2 at 0.9473 0.6422 0.1462
F ×2 at 0.9746 0.1969 0.3496
Volume 134.4 Å³ per formula unit, formation energy -3217 kJ/mol

---

### MgSc2Se4
Space group P-1 (No. 2), 28 atoms in the conventional cell
Cell: a = 7.045 Å, b = 8.145 Å, c = 13.239 Å, α = 98.73 °, β = 95.07 °, γ = 90.06 °
Mg ×2 at 0.8681 0.8005 0.7019
Mg ×2 at 0.7505 0.6251 0.9993
Sc ×2 at 0.8614 0.2979 0.6975
Sc ×2 at 0.7574 0.1239 0.9998
Sc ×2 at 0.6323 0.4468 0.3000
Sc ×2 at 0.6314 0.9556 0.3039
Se ×2 at 0.8970 0.3468 0.8909
Se ×2 at 0.8984 0.8492 0.8946
Se ×2 at 0.8151 0.2212 0.3799
Se ×2 at 0.8123 0.7196 0.3786
Se ×2 at 0.6881 0.0271 0.6199
Se ×2 at 0.6871 0.5323 0.6229
Se ×2 at 0.5972 0.9060 0.1090
Se ×2 at 0.6040 0.3987 0.1064
Volume 187.0 Å³ per formula unit, formation energy -1104 kJ/mol

---

### MgSb2O5
Space group P2_1 (No. 4), 16 atoms in the conventional cell
Cell: a = 3.984 Å, b = 10.222 Å, c = 5.358 Å, β = 100.40 °
Mg ×2 at 0.2753 0.2481 0.1283
Sb ×2 at 0.6250 0.4323 0.6852
Sb ×2 at 0.3103 0.5653 0.1817
O ×2 at 0.2600 0.7266 0.9945
O ×2 at 0.7259 0.9358 0.0983
O ×2 at 0.2029 0.0751 0.8970
O ×2 at 0.2761 0.3983 0.3668
O ×2 at 0.5094 0.6185 0.5384
Volume 107.3 Å³ per formula unit, formation energy -1431 kJ/mol


Crystal structure (±0.03 eV/atom)

### NaTiSnP3O12
Space group P3 (No. 143), 108 atoms in the conventional cell
Cell: a = 8.510 Å, c = 21.942 Å
Na ×1; neighbours 6 O at 2.37–2.39 Å
Na ×1; neighbours 6 O at 2.52 Å
Na ×1; neighbours 6 O at 2.45 Å
Na ×1; neighbours 6 O at 2.43–2.47 Å
Na ×1; neighbours 6 O at 2.45–2.49 Å
Na ×1; neighbours 6 O at 2.42–2.45 Å
Ti ×1; neighbours 6 O at 1.89–1.97 Å
Ti ×1; neighbours 6 O at 1.90–1.96 Å
Ti ×1; neighbours 6 O at 1.89–1.96 Å
Ti ×1; neighbours 6 O at 1.90–1.98 Å
Ti ×1; neighbours 6 O at 1.89–1.97 Å
Ti ×1; neighbours 6 O at 1.90–1.96 Å
Sn ×1; neighbours 6 O at 1.98–2.02 Å
Sn ×1; neighbours 6 O at 2.00–2.03 Å
Sn ×1; neighbours 6 O at 1.99–2.02 Å
Sn ×1; neighbours 6 O at 2.00–2.03 Å
Sn ×1; neighbours 6 O at 1.99–2.02 Å
Sn ×1; neighbours 6 O at 2.00–2.03 Å
P ×3; neighbours 4 O at 1.52 Å
P ×3; neighbours 4 O at 1.52 Å
P ×3; neighbours 4 O at 1.52 Å
P ×3; neighbours 4 O at 1.52 Å
P ×3; neighbours 4 O at 1.51–1.53 Å
P ×3; neighbours 4 O at 1.52 Å
O ×3; neighbours 1 P at 1.52 Å, 1 Sn at 1.98 Å
O ×3; neighbours 1 P at 1.52 Å, 1 Sn at 2.00 Å
O ×3; neighbours 1 P at 1.53 Å, 1 Ti at 1.89 Å
O ×3; neighbours 1 P at 1.53 Å, 1 Ti at 1.90 Å
O ×3; neighbours 1 P at 1.53 Å, 1 Ti at 1.89 Å
O ×3; neighbours 1 P at 1.53 Å, 1 Sn at 1.99 Å
O ×3; neighbours 1 P at 1.52 Å, 1 Sn at 2.00 Å
O ×3; neighbours 1 P at 1.53 Å, 1 Ti at 1.90 Å
O ×3; neighbours 1 P at 1.51 Å, 1 Sn at 1.99 Å
O ×3; neighbours 1 P at 1.53 Å, 1 Ti at 1.89 Å
O ×3; neighbours 1 P at 1.53 Å, 1 Ti at 1.90 Å
O ×3; neighbours 1 P at 1.52 Å, 1 Sn at 2.00 Å
O ×3; neighbours 1 P at 1.53 Å, 1 Sn at 2.02 Å, 1 Na at 2.39 Å
O ×3; neighbours 1 P at 1.53 Å, 1 Sn at 2.03 Å, 1 Na at 2.52 Å
O ×3; neighbours 1 P at 1.52 Å, 1 Ti at 1.97 Å, 1 Na at 2.37 Å
O ×3; neighbours 1 P at 1.53 Å, 1 Ti at 1.96 Å, 1 Na at 2.52 Å
O ×3; neighbours 1 P at 1.52 Å, 1 Ti at 1.96 Å, 1 Na at 2.46 Å
O ×3; neighbours 1 P at 1.53 Å, 1 Sn at 2.02 Å, 1 Na at 2.47 Å
O ×3; neighbours 1 P at 1.53 Å, 1 Sn at 2.03 Å, 1 Na at 2.45 Å
O ×3; neighbours 1 P at 1.52 Å, 1 Ti at 1.98 Å, 1 Na at 2.43 Å
O ×3; neighbours 1 P at 1.53 Å, 1 Sn at 2.02 Å, 1 Na at 2.49 Å
O ×3; neighbours 1 P at 1.53 Å, 1 Ti at 1.97 Å, 1 Na at 2.42 Å
O ×3; neighbours 1 P at 1.52 Å, 1 Ti at 1.96 Å, 1 Na at 2.45 Å
O ×3; neighbours 1 P at 1.53 Å, 1 Sn at 2.03 Å, 1 Na at 2.45 Å
Volume 229.4 Å³ per formula unit, formation energy -2.614 eV/atom
Same arrangement of atoms: NaHfZrP3O12, NaZrGeP3O12, NaHfTiP3O12, NaSnGeP3O12